CrFe2Ga polymorphs (calculated, ±0.6 kcal/mol)

A) Cmm2, 49.6 Å³ per formula unit, relative energy 6.6 kcal/mol; a = 3.041 Å, b = 4.077 Å, c = 7.994 Å
   Cr (0.000, 0.500, 0.995): 4 Fe at 2.49–2.84 Å, 6 Cr at 2.54–3.04 Å, 4 Ga at 2.56–2.90 Å
   Ga (0.000, 0.000, 0.253): 4 Fe at 2.52–2.86 Å, 6 Ga at 2.54–3.04 Å, 4 Cr at 2.56–2.90 Å
   Fe (0.500, 0.000, 0.505): 10 Fe at 2.47–3.04 Å, 4 Ga at 2.52–2.86 Å
   Fe (0.000, 0.000, 0.748): 10 Fe at 2.47–3.04 Å, 4 Cr at 2.49–2.84 Å
B) Fm-3m, 46.6 Å³ per formula unit, relative energy 0.0 kcal/mol; a = 5.711 Å
   Cr (0.500, 0.000, 0.500): 8 Fe at 2.47 Å, 6 Ga at 2.86 Å
   Ga (0.000, 0.500, 0.000): 8 Fe at 2.47 Å, 6 Cr at 2.86 Å
   Fe (0.250, 0.250, 0.750): 4 Cr at 2.47 Å, 4 Ga at 2.47 Å, 6 Fe at 2.86 Å


Cr3GaS6 polymorphs (±7 meV/atom)

A) P3m1, 178.9 Å³ per formula unit, energy above the lowest 59 meV/atom; a = 6.971 Å, c = 51.019 Å
   Cr: 6 S at 2.30–2.50 Å
   Ga: 4 S at 2.22–2.34 Å
   S: 3 Cr at 2.30–2.50 Å, 0 to 1 Ga at 2.22–2.34 Å
B) P3m1, 180.3 Å³ per formula unit, energy above the lowest 0 meV/atom; a = 6.979 Å, c = 17.095 Å
   Cr: 6 S at 2.32–2.49 Å
   Ga: 4 S at 2.22–2.34 Å
   S: 0 to 1 Ga at 2.22–2.34 Å, 3 Cr at 2.32–2.49 Å


Crystal structure (±1.2 kcal/mol per atom)

### CrGa3P4
Space group P-43m (No. 215), 8 atoms in the conventional cell
Cell: a = 5.445 Å
Cr ×1 at 0.5000 0.5000 0.5000
Ga ×3 at 0.5000 0.0000 0.0000
P ×4 at 0.7488 0.7488 0.7488
Volume 161.4 Å³ per formula unit, formation energy -53 kcal/mol